Relaxed crystal structures (calculated, ±5 kJ/mol per atom)

LaCu9Sn4
Space group I4/mcm (No. 140), 56 atoms in the conventional cell
Cell: a = 8.977 Å, c = 11.802 Å
La ×4 at 0.0000 0.0000 0.2500; neighbours 16 Cu at 3.46–3.78 Å, 8 Sn at 3.56 Å
Cu ×16 at 0.1980 0.6980 0.1465; neighbours 6 Cu at 2.40–3.05 Å, 4 Sn at 2.82–2.95 Å, 2 La at 3.46 Å
Cu ×4 at 0.0000 0.5000 0.0000; neighbours 8 Cu at 2.47–3.05 Å, 4 Sn at 2.54 Å
Cu ×16 at 0.6031 0.1031 0.1776; neighbours 8 Cu at 2.40–2.86 Å, 2 Sn at 2.70 Å, 2 La at 3.78 Å
Sn ×16 at 0.5364 0.7197 0.5000; neighbours 7 Cu at 2.54–2.95 Å, 3 Sn at 2.83–3.10 Å, 2 La at 3.56 Å
Volume 237.8 Å³ per formula unit, formation energy -108 kJ/mol

LaCuSn
Space group P6_3/mmc (No. 194), 6 atoms in the conventional cell
Cell: a = 4.549 Å, c = 8.191 Å
La ×2 at 0.0000 0.0000 0.5000; neighbours 6 Cu at 3.33 Å, 6 Sn at 3.33 Å, 8 La at 4.10–4.55 Å
Cu ×2 at 0.6667 0.3333 0.7500; neighbours 3 Sn at 2.63 Å, 6 La at 3.33 Å
Sn ×2 at 0.3333 0.6667 0.7500; neighbours 3 Cu at 2.63 Å, 6 La at 3.33 Å
Volume 73.4 Å³ per formula unit, formation energy -205 kJ/mol